# Mg5Bi polymorphs (calculated, ±0.9 kcal/mol)

a) P-62m, 143.9 Å³ per formula unit, energy above the lowest 1.8 kcal/mol; a = 5.617 Å, c = 5.266 Å
   Mg (0.000, 0.344, 0.500): 10 Mg at 3.19–3.35 Å, 2 Bi at 3.27 Å
   Mg (0.667, 0.333, 0.000): 9 Mg at 3.21–3.24 Å, 3 Bi at 3.24 Å
   Bi (0.000, 0.000, 0.000): 12 Mg at 3.24–3.27 Å

b) R32, 142.8 Å³ per formula unit, energy above the lowest 0.0 kcal/mol; a = 5.567 Å, c = 15.954 Å
   Mg (0.003, 0.667, 0.667): 10 Mg at 3.18–3.28 Å, 2 Bi at 3.25 Å
   Mg (0.333, 0.667, 0.837): 9 Mg at 3.20–3.28 Å, 3 Bi at 3.21 Å
   Bi (0.667, 0.333, 0.833): 12 Mg at 3.21–3.25 Å

c) Amm2, 144.0 Å³ per formula unit, energy above the lowest 1.7 kcal/mol; a = 5.211 Å, b = 3.362 Å, c = 16.434 Å
   Mg (0.500, 0.000, 0.000): 12 Mg at 3.15–3.36 Å
   Mg (0.500, 0.500, 0.165): 8 Mg at 3.18–3.36 Å, 4 Bi at 3.25 Å
   Mg (0.500, 0.000, 0.338): 10 Mg at 3.15–3.36 Å, 2 Bi at 3.22 Å
   Mg (0.000, 0.500, 0.049): 10 Mg at 3.11–3.36 Å, 2 Bi at 3.31 Å
   Mg (0.000, 0.500, 0.390): 10 Mg at 3.11–3.36 Å, 2 Bi at 3.22 Å
   Bi (0.000, 0.000, 0.223): 10 Mg at 3.22–3.31 Å, 2 Bi at 3.36 Å

d) Cm, 144.1 Å³ per formula unit, energy above the lowest 1.9 kcal/mol; a = 11.894 Å, b = 3.345 Å, c = 7.546 Å, β = 106.3 °
   Mg (0.004, 0.000, 0.994): 10 Mg at 3.12–3.34 Å, 2 Bi at 3.31 Å
   Mg (0.167, 0.500, 0.335): 3 Bi at 3.20–3.26 Å, 9 Mg at 3.21–3.34 Å
   Mg (0.057, 0.000, 0.612): 10 Mg at 3.12–3.34 Å, 2 Bi at 3.19 Å
   Mg (0.330, 0.000, 0.674): 11 Mg at 3.15–3.34 Å, 1 Bi at 3.24 Å
   Mg (0.218, 0.500, 0.939): 10 Mg at 3.15–3.34 Å, 2 Bi at 3.27 Å
   Bi (0.390, 0.000, 0.281): 10 Mg at 3.19–3.31 Å, 2 Bi at 3.34 Å

---

# Mg5C4O18 polymorphs (±4 kcal/mol)

a) P-1, 331.2 Å³ per formula unit, energy above the lowest 0.0 kcal/mol; a = 8.415 Å, b = 8.982 Å, c = 9.668 Å, α = 89.5 °, β = 65.0 °, γ = 89.9 °
   Mg: 6 O at 1.97–2.33 Å
   C: 3 O at 1.25–1.33 Å
   O: 1 to 3 Mg at 1.97–2.33 Å, 0 to 1 C at 1.25–1.33 Å

b) P2_1/c, 330.8 Å³ per formula unit, energy above the lowest 0.2 kcal/mol; a = 9.675 Å, b = 8.971 Å, c = 8.417 Å, β = 115.1 °
   Mg: 6 O at 1.97–2.27 Å
   C: 3 O at 1.25–1.32 Å
   O: 0 to 1 C at 1.25–1.32 Å, 1 to 3 Mg at 1.97–2.27 Å